## Relaxed crystal structures (computed, machine-learned potential, ±1.2 kcal/mol per atom)

K2MoC2O9
Space group P2_1/c (No. 14), 56 atoms in the conventional cell
Cell: a = 6.835 Å, b = 8.754 Å, c = 14.683 Å, β = 112.82 °
K ×4 at 0.9990 0.4298 0.2267; neighbours 11 O at 2.71–3.50 Å
K ×4 at 0.7011 0.1436 0.9812; neighbours 9 O at 2.68–3.09 Å
Mo ×4 at 0.5995 0.7981 0.8280; neighbours 7 O at 1.68–2.26 Å
C ×4 at 0.2042 0.2111 0.4557; neighbours 2 O at 1.23–1.28 Å, 1 C at 1.55 Å
C ×4 at 0.7621 0.9365 0.4815; neighbours 2 O at 1.22–1.30 Å, 1 C at 1.55 Å
O ×4 at 0.7692 0.9773 0.8345; neighbours 1 O at 1.47 Å, 1 Mo at 1.93 Å, 2 K at 2.75–2.78 Å
O ×4 at 0.4747 0.2607 0.2898; neighbours 1 Mo at 1.68 Å, 2 K at 2.76–3.36 Å
O ×4 at 0.3113 0.4146 0.1133; neighbours 1 C at 1.30 Å, 1 Mo at 2.04 Å, 1 K at 3.18 Å
O ×4 at 0.1096 0.2032 0.3658; neighbours 1 C at 1.23 Å, 2 K at 2.71–2.74 Å
O ×4 at 0.0978 0.1600 0.1377; neighbours 1 O at 1.47 Å, 1 Mo at 1.97 Å, 3 K at 2.80–3.08 Å
O ×4 at 0.1976 0.9383 0.4792; neighbours 1 C at 1.22 Å, 2 K at 2.68–2.79 Å
O ×4 at 0.6622 0.2299 0.1503; neighbours 1 O at 1.47 Å, 1 Mo at 1.95 Å, 3 K at 2.71–3.50 Å
O ×4 at 0.7163 0.6696 0.4934; neighbours 1 C at 1.28 Å, 1 Mo at 2.26 Å, 2 K at 2.75–3.03 Å
O ×4 at 0.3748 0.5703 0.3298; neighbours 1 O at 1.47 Å, 1 Mo at 1.93 Å, 3 K at 2.72–3.09 Å
Volume 202.4 Å³ per formula unit, formation energy -486 kcal/mol

RbMg14BO15
Space group Pm (No. 6), 31 atoms in the conventional cell
Cell: a = 4.180 Å, b = 8.037 Å, c = 11.339 Å, β = 90.74 °
Rb ×1 at 0.0114 0.5000 0.0605; neighbours 5 O at 2.67–3.19 Å
Mg ×1 at 0.9970 0.5000 0.5288; neighbours 6 O at 2.00–2.31 Å
Mg ×1 at 0.9958 0.0000 0.5214; neighbours 5 O at 2.02–2.14 Å
Mg ×2 at 0.4991 0.7540 0.8983; neighbours 5 O at 2.01–2.34 Å
Mg ×2 at 0.4966 0.7487 0.5246; neighbours 6 O at 2.00–2.20 Å
Mg ×1 at 0.5046 0.5000 0.7286; neighbours 6 O at 2.01–2.35 Å
Mg ×1 at 0.4984 0.0000 0.7099; neighbours 4 O at 2.01–2.15 Å
Mg ×1 at 0.4907 0.5000 0.3414; neighbours 5 O at 2.01–2.10 Å
Mg ×1 at 0.4896 0.0000 0.3351; neighbours 5 O at 2.02–2.11 Å
Mg ×2 at 0.0032 0.7502 0.7135; neighbours 5 O at 2.01–2.33 Å
Mg ×2 at 0.9899 0.7508 0.3389; neighbours 5 O at 2.00–2.09 Å
B ×1 at 0.9168 0.0000 0.8994; neighbours 3 O at 1.38–1.42 Å
O ×1 at 0.0032 0.5000 0.7071; neighbours 5 Mg at 2.01–2.11 Å
O ×1 at 0.9898 0.5000 0.3250; neighbours 5 Mg at 2.02–2.31 Å, 1 Rb at 3.00 Å
O ×1 at 0.9895 0.0000 0.3326; neighbours 5 Mg at 2.00–2.14 Å
O ×2 at 0.5037 0.7500 0.7174; neighbours 6 Mg at 2.01–2.19 Å
O ×2 at 0.4896 0.7492 0.3304; neighbours 5 Mg at 2.01–2.20 Å
O ×1 at 0.5071 0.5000 0.9138; neighbours 3 Mg at 2.05–2.10 Å, 2 Rb at 2.67 Å
O ×1 at 0.5858 0.0000 0.8941; neighbours 1 B at 1.38 Å, 3 Mg at 2.01–2.12 Å
O ×1 at 0.4966 0.5000 0.5214; neighbours 6 Mg at 2.00–2.35 Å
O ×1 at 0.4961 0.0000 0.5207; neighbours 6 Mg at 2.02–2.15 Å
O ×2 at 0.0353 0.8347 0.9102; neighbours 1 B at 1.42 Å, 3 Mg at 2.05–2.34 Å, 1 Rb at 3.19 Å
O ×2 at 0.9964 0.7490 0.5216; neighbours 6 Mg at 2.00–2.18 Å
Volume 380.9 Å³ per formula unit, formation energy -1946 kcal/mol

Ba2Pb2Fe5BiO13
Space group P1 (No. 1), 23 atoms in the conventional cell
Cell: a = 3.939 Å, b = 5.760 Å, c = 13.590 Å, α = 88.48 °, β = 81.69 °, γ = 89.75 °
Ba ×1 at 0.0988 0.0083 0.7909; neighbours 12 O at 2.73–3.13 Å
Ba ×1 at 0.8896 0.9899 0.2084; neighbours 12 O at 2.75–3.13 Å
Fe ×1 at 0.3975 0.4724 0.2078; neighbours 6 O at 1.92–2.19 Å
Fe ×1 at 0.6040 0.4997 0.7933; neighbours 6 O at 1.92–2.18 Å
Fe ×1 at 0.5102 0.0417 0.9992; neighbours 6 O at 1.88–2.27 Å
Fe ×1 at 0.2881 0.9799 0.4155; neighbours 5 O at 1.86–2.01 Å
Fe ×1 at 0.7035 0.0179 0.5844; neighbours 5 O at 1.86–2.01 Å
Bi ×1 at 0.1148 0.5896 0.0021; neighbours 4 O at 2.14–2.85 Å
Pb ×1 at 0.8074 0.4986 0.3901; neighbours 6 O at 2.23–2.72 Å
Pb ×1 at 0.1957 0.5096 0.6106; neighbours 6 O at 2.22–2.71 Å
O ×1 at 0.4344 0.2386 0.1086; neighbours 2 Fe at 1.88–1.92 Å, 2 Ba at 2.75–2.77 Å, 1 Bi at 2.85 Å
O ×1 at 0.5262 0.7348 0.8980; neighbours 2 Fe at 1.98–2.26 Å, 1 Bi at 2.15 Å, 2 Ba at 2.83–2.94 Å
O ×1 at 0.5465 0.2443 0.8878; neighbours 2 Fe at 1.88–1.92 Å, 2 Ba at 2.73 Å
O ×1 at 0.4229 0.7275 0.1046; neighbours 2 Fe at 2.00–2.27 Å, 1 Bi at 2.14 Å, 2 Ba at 2.81–2.92 Å
O ×1 at 0.8835 0.4908 0.2243; neighbours 2 Fe at 1.96–2.01 Å, 1 Pb at 2.23 Å, 2 Ba at 2.88–2.90 Å
O ×1 at 0.1078 0.5086 0.7756; neighbours 2 Fe at 1.96–2.00 Å, 1 Pb at 2.22 Å, 2 Ba at 2.88 Å
O ×1 at 0.6602 0.2853 0.6684; neighbours 2 Fe at 1.93–2.11 Å, 2 Pb at 2.44–2.50 Å, 2 Ba at 2.99 Å
O ×1 at 0.3296 0.7117 0.3314; neighbours 2 Fe at 1.94–2.19 Å, 2 Pb at 2.42–2.46 Å, 2 Ba at 3.01 Å
O ×1 at 0.2161 0.0583 0.5586; neighbours 3 Fe at 1.99–2.01 Å, 1 Pb at 2.71 Å, 1 Ba at 3.13 Å
O ×1 at 0.7755 0.9369 0.4409; neighbours 3 Fe at 2.00–2.01 Å, 1 Pb at 2.63 Å, 1 Ba at 3.13 Å
O ×1 at 0.3318 0.2260 0.3231; neighbours 2 Fe at 1.86–2.07 Å, 2 Pb at 2.66–2.72 Å, 2 Ba at 2.86 Å
O ×1 at 0.6565 0.7698 0.6762; neighbours 2 Fe at 1.86–2.18 Å, 2 Pb at 2.63–2.65 Å, 2 Ba at 2.87 Å
O ×1 at 0.9996 0.9602 0.0001; neighbours 2 Fe at 1.98–2.07 Å, 1 Bi at 2.18 Å, 2 Ba at 2.81 Å
Volume 304.9 Å³ per formula unit, formation energy -977 kcal/mol

NdSmIr2
Space group Fm-3m (No. 225), 16 atoms in the conventional cell
Cell: a = 6.934 Å
Nd ×4 at 0.5000 0.5000 0.5000; neighbours 8 Ir at 3.00 Å, 6 Sm at 3.47 Å, 12 Nd at 4.90 Å
Sm ×4 at 0.5000 0.5000 0.0000; neighbours 8 Ir at 3.00 Å, 6 Nd at 3.47 Å, 12 Sm at 4.90 Å
Ir ×8 at 0.7500 0.2500 0.7500; neighbours 4 Sm at 3.00 Å, 4 Nd at 3.00 Å, 6 Ir at 3.47 Å
Volume 83.3 Å³ per formula unit, formation energy -56 kcal/mol

Mg2Ga2S5
Space group P-3m1 (No. 164), 9 atoms in the conventional cell
Cell: a = 3.684 Å, c = 15.148 Å
Mg ×2 at 0.3333 0.6667 0.0992; neighbours 6 S at 2.51–2.60 Å
Ga ×2 at 0.3333 0.6667 0.6688; neighbours 4 S at 2.18–2.35 Å
S ×2 at 0.3333 0.6667 0.3967; neighbours 3 Ga at 2.35 Å
S ×2 at 0.3333 0.6667 0.8126; neighbours 1 Ga at 2.18 Å, 3 Mg at 2.51 Å
S ×1 at 0.0000 0.0000 0.0000; neighbours 6 Mg at 2.60 Å
Volume 178.0 Å³ per formula unit, formation energy -263 kcal/mol

C3H5N5O
Space group P2_1/c (No. 14), 56 atoms in the conventional cell
Cell: a = 4.730 Å, b = 9.617 Å, c = 11.777 Å, β = 106.55 °
H ×4 at 0.9768 0.4141 0.2650; neighbours 1 N at 1.02 Å
H ×4 at 0.0154 0.5943 0.2804; neighbours 1 N at 1.01 Å
H ×4 at 0.4011 0.6563 0.9197; neighbours 1 N at 1.01 Å
H ×4 at 0.5480 0.8806 0.9669; neighbours 1 N at 1.02 Å
H ×4 at 0.3453 0.0381 0.6078; neighbours 1 N at 1.02 Å
C ×4 at 0.2397 0.4937 0.6280; neighbours 3 N at 1.32–1.36 Å
C ×4 at 0.2342 0.2395 0.6134; neighbours 1 O at 1.24 Å, 2 N at 1.33–1.39 Å
C ×4 at 0.2988 0.7291 0.6255; neighbours 2 N at 1.17–1.31 Å
N ×4 at 0.9355 0.5039 0.3029; neighbours 2 H at 1.01 Å, 1 C at 1.32 Å
N ×4 at 0.2612 0.8446 0.6485; neighbours 1 C at 1.17 Å
N ×4 at 0.3153 0.3711 0.5863; neighbours 1 H at 1.02 Å, 2 C at 1.36–1.39 Å
N ×4 at 0.3590 0.6050 0.5921; neighbours 2 C at 1.31–1.33 Å
N ×4 at 0.6035 0.6365 0.9108; neighbours 2 H at 1.01 Å, 1 C at 1.33 Å
O ×4 at 0.9769 0.7784 0.3457; neighbours 1 C at 1.24 Å
Volume 128.4 Å³ per formula unit, formation energy -70 kcal/mol

* * *

## Relaxed crystal structures (±0.05 eV per atom)

KPdN
Space group P4_2/mmc (No. 131), 6 atoms in the conventional cell
Cell: a = 3.735 Å, c = 8.764 Å
K ×2 at 0.0000 0.0000 0.2500; neighbours 4 N at 2.88 Å
Pd ×2 at 0.5000 0.5000 0.5000; neighbours 2 N at 1.87 Å
N ×2 at 0.5000 0.0000 0.5000; neighbours 2 Pd at 1.87 Å, 4 K at 2.88 Å
Volume 61.1 Å³ per formula unit, formation energy 0.99 eV per formula unit

RhN
Space group F-43m (No. 216), 8 atoms in the conventional cell
Cell: a = 4.565 Å
Rh ×4 at 0.5000 0.0000 0.5000; neighbours 4 N at 1.98 Å
N ×4 at 0.2500 0.7500 0.7500; neighbours 4 Rh at 1.98 Å
Volume 23.8 Å³ per formula unit, formation energy 1.43 eV per formula unit
Same arrangement of atoms: NiN, CuN, MnSb, GaBi

Li3Mn2V5O12
Space group P1 (No. 1), 22 atoms in the conventional cell
Cell: a = 5.093 Å, b = 5.110 Å, c = 9.569 Å, α = 95.42 °, β = 94.60 °, γ = 119.02 °
Li ×1 at 0.3120 0.1459 0.7418; neighbours 6 O at 1.96–2.35 Å
Li ×1 at 0.8488 0.6805 0.2573; neighbours 6 O at 1.97–2.31 Å
Li ×1 at 0.9211 0.0778 0.5001; neighbours 6 O at 2.00–2.23 Å
Mn ×1 at 0.2496 0.7487 0.4995; neighbours 6 O at 1.91–2.26 Å, 1 V at 2.85 Å
Mn ×1 at 0.7604 0.2377 0.9987; neighbours 6 O at 2.08–2.24 Å, 1 V at 2.81 Å
V ×1 at 0.0863 0.9251 0.0029; neighbours 6 O at 1.94–2.09 Å, 1 Mn at 2.81 Å
V ×1 at 0.4230 0.5748 0.9988; neighbours 6 O at 1.93–2.09 Å
V ×1 at 0.5747 0.4237 0.5002; neighbours 6 O at 1.89–2.06 Å
V ×1 at 0.5064 0.9971 0.2577; neighbours 6 O at 1.94–2.11 Å, 1 Mn at 2.85 Å
V ×1 at 0.9990 0.4964 0.7426; neighbours 6 O at 1.94–2.10 Å
O ×1 at 0.1615 0.6565 0.1214; neighbours 3 V at 2.01 Å, 1 Li at 2.18 Å, 1 Mn at 2.24 Å
O ×1 at 0.3371 0.8464 0.8782; neighbours 3 V at 1.97–2.06 Å, 1 Li at 2.15 Å, 1 Mn at 2.23 Å
O ×1 at 0.0815 0.2359 0.8776; neighbours 3 V at 1.93–2.10 Å, 1 Li at 1.98 Å, 1 Mn at 2.08 Å
O ×1 at 0.2668 0.4606 0.6114; neighbours 1 Mn at 1.93 Å, 2 V at 1.99–2.04 Å, 2 Li at 2.01–2.21 Å
O ×1 at 0.5416 0.7329 0.3876; neighbours 1 Mn at 1.93 Å, 2 V at 1.98–2.06 Å, 2 Li at 2.00–2.17 Å
O ×1 at 0.2301 0.0314 0.3880; neighbours 1 Mn at 1.91 Å, 2 V at 2.01–2.03 Å, 2 Li at 2.07–2.09 Å
O ×1 at 0.4460 0.2610 0.1177; neighbours 3 V at 1.94–2.09 Å, 1 Mn at 2.08 Å, 1 Li at 2.31 Å
O ×1 at 0.7742 0.9226 0.1201; neighbours 3 V at 1.97–2.11 Å, 1 Li at 2.02 Å, 1 Mn at 2.10 Å
O ×1 at 0.6281 0.1846 0.6268; neighbours 2 V at 1.89–1.94 Å, 2 Li at 1.96–2.22 Å, 1 Mn at 2.26 Å
O ×1 at 0.7355 0.5557 0.8860; neighbours 3 V at 2.00–2.09 Å, 1 Mn at 2.08 Å, 1 Li at 2.35 Å
O ×1 at 0.9652 0.7692 0.6124; neighbours 1 Mn at 1.91 Å, 2 V at 2.01–2.03 Å, 2 Li at 2.06 Å
O ×1 at 0.8170 0.3701 0.3736; neighbours 2 V at 1.89–1.94 Å, 2 Li at 1.97–2.23 Å, 1 Mn at 2.25 Å
Volume 214.5 Å³ per formula unit, formation energy -52.13 eV per formula unit

YRu2Ge2
Space group I4/mmm (No. 139), 10 atoms in the conventional cell
Cell: a = 4.219 Å, c = 9.766 Å
Y ×2 at 0.5000 0.5000 0.5000; neighbours 8 Ru at 3.23 Å, 10 Ge at 3.24–3.61 Å, 4 Y at 4.22 Å
Ge ×4 at 0.0000 0.0000 0.6302; neighbours 4 Ru at 2.41 Å, 1 Ge at 2.54 Å, 5 Y at 3.24–3.61 Å
Ru ×4 at 0.5000 0.0000 0.7500; neighbours 4 Ge at 2.41 Å, 4 Ru at 2.98 Å, 4 Y at 3.23 Å
Volume 86.9 Å³ per formula unit, formation energy -3.47 eV per formula unit
Same arrangement of atoms: SrNi2Ge2, YbNi2Si2, LaNi2As2, LaPd2Si2